Relaxed crystal structure (computed, ±0.03 eV per atom)

Li2FeCPO7
Space group P2_1/c (No. 14), 48 atoms in the conventional cell
Cell: a = 4.983 Å, b = 6.372 Å, c = 16.445 Å, β = 96.08 °
Li ×4 at 0.2044 0.2683 0.0473; neighbours 4 O at 1.90–2.25 Å
Li ×4 at 0.7335 0.0276 0.1359; neighbours 5 O at 1.97–2.20 Å
Fe ×4 at 0.2054 0.7330 0.1652; neighbours 6 O at 1.94–2.12 Å
P ×4 at 0.2630 0.2391 0.2071; neighbours 4 O at 1.52–1.54 Å
C ×4 at 0.3338 0.7739 0.0247; neighbours 3 O at 1.25–1.30 Å
O ×4 at 0.0834 0.7471 0.0379; neighbours 1 C at 1.30 Å, 1 Li at 1.90 Å, 1 Fe at 2.12 Å
O ×4 at 0.5890 0.2092 0.0450; neighbours 1 C at 1.25 Å, 2 Li at 1.96 Å
O ×4 at 0.5008 0.7783 0.0908; neighbours 1 C at 1.30 Å, 1 Fe at 2.03 Å, 1 Li at 2.06 Å
O ×4 at 0.1527 0.0545 0.1537; neighbours 1 P at 1.53 Å, 1 Fe at 2.07 Å, 2 Li at 2.09–2.25 Å
O ×4 at 0.2068 0.4295 0.1506; neighbours 1 P at 1.54 Å, 1 Fe at 1.95 Å, 1 Li at 1.98 Å
O ×4 at 0.8717 0.7616 0.2148; neighbours 1 P at 1.52 Å, 1 Fe at 1.94 Å, 1 Li at 2.20 Å
O ×4 at 0.5691 0.2097 0.2295; neighbours 1 P at 1.54 Å, 1 Fe at 1.97 Å, 1 Li at 2.16 Å
Volume 129.8 Å³ per formula unit, formation energy -25.94 eV per formula unit

* * *

Relaxed crystal structures (±3 kJ/mol per atom)

### Li2FeCPO7
Space group P2_1/c (No. 14), 48 atoms in the conventional cell
Cell: a = 9.185 Å, b = 6.336 Å, c = 10.040 Å, β = 117.28 °
Li ×4; neighbours 4 O at 1.90–2.34 Å
Li ×4; neighbours 5 O at 1.94–2.38 Å
Fe ×4; neighbours 6 O at 1.95–2.12 Å
P ×4; neighbours 4 O at 1.52–1.55 Å
C ×4; neighbours 3 O at 1.25–1.30 Å
O ×4; neighbours 1 C at 1.30 Å, 1 Li at 1.90 Å, 1 Fe at 2.12 Å
O ×4; neighbours 1 C at 1.25 Å, 2 Li at 1.94–1.95 Å
O ×4; neighbours 1 C at 1.30 Å, 1 Fe at 2.03 Å, 1 Li at 2.09 Å
O ×4; neighbours 1 P at 1.55 Å, 2 Li at 1.97–2.38 Å, 1 Fe at 2.03 Å
O ×4; neighbours 1 P at 1.52 Å, 1 Fe at 1.96 Å, 1 Li at 2.34 Å
O ×4; neighbours 1 P at 1.52 Å, 1 Fe at 1.95 Å, 1 Li at 2.04 Å
O ×4; neighbours 1 P at 1.54 Å, 1 Fe at 1.97 Å, 1 Li at 2.14 Å
Volume 129.8 Å³ per formula unit, formation energy -2499 kJ/mol

---

### Li2FeCPO7
Space group P1 (No. 1), 48 atoms in the conventional cell
Cell: a = 4.961 Å, b = 8.342 Å, c = 12.549 Å, α = 96.70 °, β = 93.86 °, γ = 94.76 °
Li ×1; neighbours 4 O at 1.90–2.04 Å
Li ×1; neighbours 4 O at 1.91–2.01 Å
Li ×1; neighbours 4 O at 1.91–2.13 Å
Li ×1; neighbours 4 O at 1.90–2.16 Å
Li ×1; neighbours 4 O at 1.91–2.16 Å
Li ×1; neighbours 4 O at 1.89–2.04 Å
Li ×1; neighbours 4 O at 1.87–2.10 Å
Li ×1; neighbours 4 O at 1.92–2.10 Å
Fe ×1; neighbours 6 O at 1.95–2.06 Å
Fe ×1; neighbours 6 O at 1.92–2.10 Å
Fe ×1; neighbours 6 O at 1.95–2.10 Å
Fe ×1; neighbours 6 O at 1.97–2.13 Å
P ×1; neighbours 4 O at 1.52–1.55 Å
P ×1; neighbours 4 O at 1.52–1.54 Å
P ×1; neighbours 4 O at 1.52–1.54 Å
P ×1; neighbours 4 O at 1.52–1.55 Å
C ×1; neighbours 3 O at 1.25–1.33 Å
C ×1; neighbours 3 O at 1.26–1.30 Å
C ×1; neighbours 3 O at 1.25–1.32 Å
C ×1; neighbours 3 O at 1.25–1.31 Å
O ×1; neighbours 1 C at 1.28 Å, 1 Fe at 2.06 Å
O ×1; neighbours 1 P at 1.55 Å, 1 Fe at 1.96 Å, 1 Li at 1.99 Å
O ×1; neighbours 1 P at 1.52 Å, 1 Li at 1.92 Å, 1 Fe at 2.06 Å
O ×1; neighbours 1 C at 1.30 Å, 1 Fe at 2.03 Å, 1 Li at 2.16 Å
O ×1; neighbours 1 P at 1.54 Å, 1 Fe at 1.97 Å, 1 Li at 1.99 Å
O ×1; neighbours 1 P at 1.53 Å, 1 Fe at 2.00 Å, 1 Li at 2.01 Å
O ×1; neighbours 1 P at 1.53 Å, 1 Fe at 2.00 Å, 1 Li at 2.04 Å
O ×1; neighbours 1 C at 1.25 Å, 2 Li at 1.91 Å
O ×1; neighbours 1 P at 1.52 Å, 1 Li at 1.90 Å, 1 Fe at 2.00 Å
O ×1; neighbours 1 C at 1.26 Å, 2 Li at 1.90 Å
O ×1; neighbours 1 P at 1.54 Å, 1 Fe at 1.98 Å, 1 Li at 2.13 Å
O ×1; neighbours 1 C at 1.32 Å, 2 Li at 2.00 Å, 1 Fe at 2.06 Å
O ×1; neighbours 1 P at 1.55 Å, 1 Fe at 1.97 Å, 1 Li at 2.16 Å
O ×1; neighbours 1 C at 1.31 Å, 1 Li at 1.99 Å, 1 Fe at 2.04 Å
O ×1; neighbours 1 C at 1.33 Å, 2 Li at 1.99–2.06 Å, 1 Fe at 2.06 Å
O ×1; neighbours 1 P at 1.55 Å, 1 Fe at 1.95 Å, 1 Li at 2.10 Å
O ×1; neighbours 1 C at 1.29 Å, 1 Li at 1.87 Å, 1 Fe at 2.10 Å
O ×1; neighbours 1 P at 1.54 Å, 1 Fe at 1.97 Å, 1 Li at 2.10 Å
O ×1; neighbours 1 C at 1.25 Å, 2 Li at 1.89–1.91 Å
O ×1; neighbours 1 P at 1.52 Å, 1 Fe at 2.01 Å, 1 Li at 2.01 Å
O ×1; neighbours 1 C at 1.25 Å, 2 Li at 1.92–2.09 Å
O ×1; neighbours 1 P at 1.54 Å, 1 Fe at 1.97 Å, 1 Li at 2.02 Å
O ×1; neighbours 1 P at 1.54 Å, 1 Li at 1.95 Å, 1 Fe at 1.95 Å
O ×1; neighbours 1 C at 1.29 Å, 1 Li at 2.03 Å, 1 Fe at 2.10 Å
O ×1; neighbours 1 P at 1.53 Å, 1 Fe at 1.98 Å, 1 Li at 2.04 Å
O ×1; neighbours 1 P at 1.52 Å, 1 Fe at 1.92 Å
O ×1; neighbours 1 C at 1.29 Å, 1 Li at 1.93 Å, 1 Fe at 2.13 Å
O ×1; neighbours 1 P at 1.53 Å, 1 Li at 1.94 Å, 1 Fe at 2.01 Å
Volume 128.1 Å³ per formula unit, formation energy -2506 kJ/mol

---

### Li5Fe2C2P2O14
Space group Pc (No. 7), 50 atoms in the conventional cell
Cell: a = 8.257 Å, b = 6.346 Å, c = 9.963 Å, β = 95.46 °
Li ×2; neighbours 4 O at 1.88–2.07 Å
Li ×2; neighbours 4 O at 1.90–2.07 Å
Li ×2; neighbours 5 O at 1.99–2.37 Å
Li ×2; neighbours 4 O at 2.09–2.16 Å
Li ×2; neighbours 4 O at 1.89–2.23 Å
Fe ×2; neighbours 6 O at 1.95–2.15 Å
Fe ×2; neighbours 6 O at 2.01–2.24 Å
P ×2; neighbours 4 O at 1.52–1.55 Å
P ×2; neighbours 4 O at 1.52–1.55 Å
C ×2; neighbours 3 O at 1.28 Å
C ×2; neighbours 3 O at 1.25–1.31 Å
O ×2; neighbours 1 C at 1.29 Å, 1 Li at 1.89 Å, 1 Fe at 2.15 Å
O ×2; neighbours 1 C at 1.25 Å, 2 Li at 1.90–1.95 Å
O ×2; neighbours 1 C at 1.28 Å, 1 Fe at 2.06 Å
O ×2; neighbours 1 P at 1.54 Å, 1 Fe at 1.95 Å, 1 Li at 2.07 Å
O ×2; neighbours 1 P at 1.55 Å, 1 Fe at 2.03 Å, 2 Li at 2.05–2.07 Å
O ×2; neighbours 1 P at 1.52 Å, 1 Fe at 1.98 Å, 1 Li at 2.07 Å
O ×2; neighbours 1 P at 1.52 Å, 1 Li at 1.94 Å, 1 Fe at 2.05 Å
O ×2; neighbours 1 P at 1.55 Å, 1 Fe at 2.01 Å, 1 Li at 2.34 Å
O ×2; neighbours 1 P at 1.52 Å, 2 Li at 2.05–2.16 Å, 1 Fe at 2.10 Å
O ×2; neighbours 1 P at 1.53 Å, 1 Fe at 2.01 Å, 2 Li at 2.10–2.23 Å
O ×2; neighbours 1 P at 1.54 Å, 1 Fe at 2.04 Å, 2 Li at 2.08–2.37 Å
O ×2; neighbours 1 C at 1.31 Å, 2 Li at 1.99–2.09 Å, 1 Fe at 2.14 Å
O ×2; neighbours 1 C at 1.28 Å, 3 Li at 1.99–2.09 Å
O ×2; neighbours 1 C at 1.29 Å, 1 Li at 1.88 Å, 1 Fe at 2.24 Å
Volume 259.9 Å³ per formula unit, formation energy -5279 kJ/mol

---

### Li5Fe2C2P2O14
Space group P-1 (No. 2), 50 atoms in the conventional cell
Cell: a = 7.893 Å, b = 8.199 Å, c = 9.228 Å, α = 107.87 °, β = 103.08 °, γ = 104.36 °
Li ×2; neighbours 4 O at 1.92–2.22 Å
Li ×2; neighbours 4 O at 1.87–2.41 Å
Li ×2; neighbours 4 O at 1.95–2.06 Å
Li ×2; neighbours 4 O at 1.92–2.11 Å
Li ×2; neighbours 4 O at 1.92–2.04 Å
Fe ×2; neighbours 6 O at 2.04–2.23 Å
Fe ×2; neighbours 6 O at 1.90–2.14 Å
P ×2; neighbours 4 O at 1.53–1.56 Å
P ×2; neighbours 4 O at 1.50–1.56 Å
C ×2; neighbours 3 O at 1.25–1.30 Å
C ×2; neighbours 3 O at 1.28 Å
O ×2; neighbours 1 C at 1.28 Å, 1 Li at 1.87 Å, 1 Fe at 2.23 Å
O ×2; neighbours 1 C at 1.29 Å, 1 Li at 1.92 Å, 1 Fe at 2.14 Å
O ×2; neighbours 1 C at 1.25 Å, 2 Li at 1.93–1.95 Å
O ×2; neighbours 1 C at 1.30 Å, 2 Li at 2.06 Å, 1 Fe at 2.12 Å
O ×2; neighbours 1 C at 1.29 Å, 3 Li at 1.96–2.03 Å
O ×2; neighbours 1 C at 1.28 Å, 1 Li at 1.92 Å, 1 Fe at 2.17 Å
O ×2; neighbours 1 P at 1.54 Å, 2 Li at 1.98–2.22 Å, 1 Fe at 2.12 Å
O ×2; neighbours 1 P at 1.55 Å, 1 Fe at 1.99 Å, 2 Li at 2.08–2.11 Å
O ×2; neighbours 1 P at 1.53 Å, 1 Li at 1.92 Å, 1 Fe at 2.04 Å
O ×2; neighbours 1 P at 1.56 Å, 2 Li at 1.97–2.41 Å, 1 Fe at 2.00 Å
O ×2; neighbours 1 P at 1.50 Å, 1 Li at 1.92 Å, 1 Fe at 2.10 Å
O ×2; neighbours 1 P at 1.56 Å, 1 Fe at 2.01 Å, 1 Li at 2.04 Å
O ×2; neighbours 1 P at 1.53 Å, 1 Li at 1.96 Å, 1 Fe at 2.06 Å
O ×2; neighbours 1 P at 1.53 Å, 1 Fe at 1.90 Å
Volume 260.1 Å³ per formula unit, formation energy -5304 kJ/mol

---

### Li3FeCPO7
Space group P1 (No. 1), 52 atoms in the conventional cell
Cell: a = 6.373 Å, b = 8.429 Å, c = 9.808 Å, α = 95.00 °, β = 91.67 °, γ = 93.62 °
Li ×1; neighbours 4 O at 1.88–2.36 Å
Li ×1; neighbours 3 O at 1.88–2.00 Å
Li ×1; neighbours 5 O at 1.97–2.46 Å
Li ×1; neighbours 4 O at 2.02–2.16 Å
Li ×1; neighbours 5 O at 1.95–2.25 Å
Li ×1; neighbours 5 O at 1.98–2.17 Å
Li ×1; neighbours 4 O at 1.96–2.11 Å
Li ×1; neighbours 5 O at 1.94–2.44 Å
Li ×1; neighbours 4 O at 1.92–2.24 Å
Li ×1; neighbours 4 O at 1.96–2.12 Å
Li ×1; neighbours 4 O at 1.87–2.24 Å
Li ×1; neighbours 3 O at 1.86–1.98 Å
Fe ×1; neighbours 6 O at 1.96–2.34 Å
Fe ×1; neighbours 6 O at 2.03–2.29 Å
Fe ×1; neighbours 6 O at 2.02–2.26 Å
Fe ×1; neighbours 6 O at 2.00–2.31 Å
P ×1; neighbours 4 O at 1.52–1.56 Å
P ×1; neighbours 4 O at 1.52–1.54 Å
P ×1; neighbours 4 O at 1.52–1.54 Å
P ×1; neighbours 4 O at 1.53–1.55 Å
C ×1; neighbours 3 O at 1.27–1.30 Å
C ×1; neighbours 3 O at 1.28–1.30 Å
C ×1; neighbours 3 O at 1.27–1.30 Å
C ×1; neighbours 3 O at 1.28 Å
O ×1; neighbours 1 C at 1.27 Å, 1 Li at 1.86 Å, 1 Fe at 2.29 Å
O ×1; neighbours 1 C at 1.30 Å, 2 Li at 2.05–2.07 Å, 1 Fe at 2.17 Å
O ×1; neighbours 1 C at 1.28 Å, 1 Li at 1.87 Å, 1 Fe at 2.34 Å
O ×1; neighbours 1 C at 1.30 Å, 2 Fe at 1.99–2.17 Å
O ×1; neighbours 1 C at 1.29 Å, 3 Li at 1.93–2.04 Å
O ×1; neighbours 1 C at 1.28 Å, 3 Li at 2.08–2.17 Å
O ×1; neighbours 1 P at 1.54 Å, 2 Li at 2.05–2.36 Å, 1 Fe at 2.06 Å
O ×1; neighbours 1 P at 1.54 Å, 2 Li at 1.98–2.46 Å, 1 Fe at 2.03 Å
O ×1; neighbours 1 P at 1.53 Å, 1 Fe at 1.96 Å, 1 Li at 2.03 Å
O ×1; neighbours 1 P at 1.54 Å, 4 Li at 2.00–2.18 Å
O ×1; neighbours 1 P at 1.52 Å, 2 Li at 1.97–2.08 Å, 1 Fe at 2.19 Å
O ×1; neighbours 1 P at 1.56 Å, 2 Fe at 2.15–2.23 Å, 1 Li at 2.22 Å
O ×1; neighbours 1 P at 1.53 Å, 1 Li at 1.95 Å, 1 Fe at 2.07 Å
O ×1; neighbours 1 P at 1.54 Å, 2 Li at 2.02–2.25 Å, 1 Fe at 2.11 Å
O ×1; neighbours 1 P at 1.54 Å, 2 Li at 2.06 Å, 1 Fe at 2.16 Å
O ×1; neighbours 1 P at 1.52 Å, 2 Li at 1.96–2.44 Å, 1 Fe at 2.17 Å
O ×1; neighbours 1 P at 1.53 Å, 3 Li at 1.98–2.01 Å
O ×1; neighbours 1 P at 1.52 Å, 1 Li at 1.92 Å, 1 Fe at 2.09 Å
O ×1; neighbours 1 P at 1.54 Å, 1 Fe at 2.02 Å, 2 Li at 2.04–2.24 Å
O ×1; neighbours 1 P at 1.54 Å, 2 Li at 1.99–2.24 Å, 1 Fe at 2.02 Å
O ×1; neighbours 1 P at 1.55 Å, 2 Li at 1.98–2.11 Å, 1 Fe at 2.04 Å
O ×1; neighbours 1 P at 1.53 Å, 1 Li at 1.94 Å, 1 Fe at 2.00 Å
O ×1; neighbours 1 C at 1.28 Å, 1 Li at 1.98 Å, 1 Fe at 2.21 Å
O ×1; neighbours 1 C at 1.27 Å, 3 Li at 1.98–2.13 Å
O ×1; neighbours 1 C at 1.29 Å, 1 Li at 1.96 Å, 1 Fe at 2.17 Å
O ×1; neighbours 1 C at 1.27 Å, 1 Li at 1.88 Å, 1 Fe at 2.26 Å
O ×1; neighbours 1 C at 1.30 Å, 3 Li at 1.95–2.12 Å
O ×1; neighbours 1 C at 1.28 Å, 1 Li at 1.88 Å, 1 Fe at 2.31 Å
Volume 130.9 Å³ per formula unit, formation energy -2785 kJ/mol

---

### Li2FeCPO7
Space group P-1 (No. 2), 48 atoms in the conventional cell
Cell: a = 4.945 Å, b = 9.970 Å, c = 10.843 Å, α = 74.09 °, β = 88.26 °, γ = 82.98 °
Li ×2; neighbours 4 O at 1.91–2.06 Å
Li ×2; neighbours 3 O at 1.91–1.96 Å
Li ×2; neighbours 4 O at 1.92–2.08 Å
Li ×2; neighbours 5 O at 1.91–2.45 Å
Fe ×2; neighbours 6 O at 1.91–2.12 Å
Fe ×2; neighbours 6 O at 1.95–2.07 Å
P ×2; neighbours 4 O at 1.52–1.55 Å
P ×2; neighbours 4 O at 1.53 Å
C ×2; neighbours 3 O at 1.25–1.33 Å
C ×2; neighbours 3 O at 1.26–1.30 Å
O ×2; neighbours 1 C at 1.28 Å, 1 Fe at 2.07 Å, 1 Li at 2.45 Å
O ×2; neighbours 1 P at 1.52 Å, 1 Fe at 1.91 Å
O ×2; neighbours 1 P at 1.53 Å, 1 Li at 1.92 Å, 1 Fe at 2.01 Å
O ×2; neighbours 1 C at 1.30 Å, 1 Li at 1.91 Å, 1 Fe at 2.12 Å
O ×2; neighbours 1 P at 1.53 Å, 1 Fe at 1.98 Å, 1 Li at 2.08 Å
O ×2; neighbours 1 P at 1.54 Å, 1 Fe at 1.95 Å, 1 Li at 1.98 Å
O ×2; neighbours 1 P at 1.53 Å, 1 Li at 1.92 Å, 1 Fe at 2.02 Å
O ×2; neighbours 1 P at 1.54 Å, 1 Li at 2.00 Å, 1 Fe at 2.03 Å
O ×2; neighbours 1 P at 1.55 Å, 1 Fe at 1.96 Å, 1 Li at 2.06 Å
O ×2; neighbours 1 C at 1.25 Å, 2 Li at 1.91 Å
O ×2; neighbours 1 C at 1.26 Å, 2 Li at 1.92–1.96 Å
O ×2; neighbours 1 C at 1.29 Å, 1 Li at 1.93 Å, 1 Fe at 2.08 Å
O ×2; neighbours 1 C at 1.33 Å, 2 Li at 1.99–2.03 Å, 1 Fe at 2.05 Å
O ×2; neighbours 1 P at 1.54 Å, 1 Fe at 1.98 Å, 1 Li at 2.08 Å
Volume 127.5 Å³ per formula unit, formation energy -2506 kJ/mol